# Crystal structure (calculated, ±3 kJ/mol per atom)

### Ag2HgI4
Space group P-42m (No. 111), 7 atoms in the conventional cell
Cell: a = 6.340 Å, c = 6.235 Å
Ag ×2 at 0.0000 0.5000 0.0000
Hg ×1 at 0.0000 0.0000 0.5000
I ×4 at 0.7323 0.7323 0.7298
Volume 250.7 Å³ per formula unit, formation energy -231 kJ/mol
Same arrangement of atoms: ZnGa2S4